# Polymorphs of SrCaSnP2O8 (computed, ±2 kcal/mol)

a) P2_1/m, 183.5 Å³ per formula unit, energy above the lowest 0.0 kcal/mol; a = 6.602 Å, b = 5.319 Å, c = 10.910 Å, β = 106.7 °
   Sr: 10 O at 2.52–2.92 Å
   Ca: 7 O at 2.31–2.73 Å
   Sn: 6 O at 2.09–2.87 Å
   P: 4 O at 1.51–1.57 Å
   O: 1 P at 1.51–1.57 Å, 0 to 2 Ca at 2.31–2.73 Å, 0 to 3 Sr at 2.52–2.92 Å, 0 to 2 Sn at 2.09–2.87 Å
b) P-1, 183.4 Å³ per formula unit, energy above the lowest 0.0 kcal/mol; a = 5.319 Å, b = 6.603 Å, c = 10.886 Å, α = 106.4 °, β = 90.3 °, γ = 90.0 °
   Sr: 10 O at 2.52–2.93 Å
   Ca: 7 O at 2.31–2.73 Å
   Sn: 6 O at 2.09–2.87 Å
   P: 4 O at 1.51–1.57 Å
   O: 1 P at 1.51–1.57 Å, 0 to 2 Ca at 2.31–2.73 Å, 0 to 3 Sr at 2.52–2.93 Å, 0 to 2 Sn at 2.09–2.87 Å


# Polymorphs of SrCaTi2O6 (±7 meV/atom)

A) Pmc2_1, 114.9 Å³ per formula unit, energy above the lowest 0 meV/atom; a = 7.680 Å, b = 5.458 Å, c = 5.480 Å
   Sr: 12 O at 2.48–3.08 Å
   Ca: 12 O at 2.42–3.12 Å
   Ti: 6 O at 1.86–2.06 Å
   O: 2 Ti at 1.86–2.06 Å, 0 to 4 Ca at 2.42–3.12 Å, 0 to 4 Sr at 2.48–3.08 Å

B) Cc, 114.9 Å³ per formula unit, energy above the lowest 1 meV/atom; a = 7.753 Å, b = 7.684 Å, c = 7.715 Å, β = 90.1 °
   Sr: 12 O at 2.52–3.16 Å
   Ca: 12 O at 2.35–3.12 Å
   Ti: 6 O at 1.85–2.10 Å
   O: 2 Ti at 1.85–2.10 Å, 2 Sr at 2.52–3.16 Å, 2 Ca at 2.35–3.12 Å


# Polymorphs of SrCe3 (±3 kJ/mol)

1) Pm-3m, 151.0 Å³ per formula unit, energy above the lowest 0.0 kJ/mol; a = 5.326 Å
   Sr (0.500, 0.500, 0.500): 12 Ce at 3.77 Å
   Ce (0.500, 0.000, 0.000): 4 Sr at 3.77 Å, 8 Ce at 3.77 Å
2) P6_3/mmc, 152.1 Å³ per formula unit, energy above the lowest 0.4 kJ/mol; a = 7.644 Å, c = 6.011 Å
   Sr (0.667, 0.333, 0.250): 12 Ce at 3.78–3.82 Å
   Ce (0.320, 0.160, 0.750): 8 Ce at 3.67–3.98 Å, 4 Sr at 3.78–3.82 Å


# Polymorphs of SrCl2O2

A) C2/c, 101.2 Å³ per formula unit, relative energy 110.9 kJ/mol
   Sr: 4 O at 2.45–2.47 Å, 8 Cl at 3.13–3.73 Å
   Cl: 1 O at 1.66 Å, 4 Sr at 3.13–3.73 Å
   O: 1 Cl at 1.66 Å, 2 Sr at 2.45–2.47 Å
B) C2/c, 118.3 Å³ per formula unit, relative energy 0.0 kJ/mol
   Sr: 6 Cl at 2.91–3.02 Å, 2 O at 3.03 Å
   Cl: 3 Sr at 2.91–3.02 Å
   O: 1 O at 1.20 Å, 1 Sr at 3.03 Å
C) Cmme, 97.6 Å³ per formula unit, relative energy 133.2 kJ/mol
   Sr: 8 O at 2.62–2.68 Å, 4 Cl at 3.47 Å
   Cl: 1 O at 1.69 Å, 2 Sr at 3.47 Å
   O: 1 Cl at 1.69 Å, 4 Sr at 2.62–2.68 Å